Crystal structures (calculated, ±0.05 eV per atom)

### Rb2YAuCl6
Space group Fm-3m (No. 225), 40 atoms in the conventional cell
Cell: a = 10.562 Å
Rb ×8 at 0.7500 0.2500 0.7500; neighbours 12 Cl at 3.73 Å
Y ×4 at 0.0000 0.5000 0.0000; neighbours 6 Cl at 2.60 Å
Au ×4 at 0.0000 0.5000 0.5000; neighbours 6 Cl at 2.68 Å
Cl ×24 at 0.7459 0.0000 0.0000; neighbours 1 Y at 2.60 Å, 1 Au at 2.68 Å, 4 Rb at 3.73 Å
Volume 294.6 Å³ per formula unit, formation energy -19.43 eV per formula unit
Same arrangement of atoms: K2YAuI6, K2AgBiI6, Rb2LiNdF6, Sr2GdSbO6

### MgCo2MnO6
Space group C2/m (No. 12), 20 atoms in the conventional cell
Cell: a = 12.072 Å, b = 2.853 Å, c = 5.879 Å, β = 105.25 °
Mg ×2 at 0.0000 0.5000 0.5000; neighbours 6 O at 1.99–2.14 Å
Mn ×2 at 0.0000 0.5000 0.0000; neighbours 6 O at 1.86–1.96 Å
Co ×4 at 0.3282 0.5000 0.6767; neighbours 6 O at 1.88–1.93 Å
O ×4 at 0.8403 0.5000 0.8931; neighbours 1 Mn at 1.86 Å, 2 Co at 1.89 Å
O ×4 at 0.0064 0.0000 0.2324; neighbours 1 Co at 1.93 Å, 2 Mn at 1.96 Å, 2 Mg at 2.14 Å
O ×4 at 0.1688 0.5000 0.5387; neighbours 3 Co at 1.88–1.91 Å, 1 Mg at 1.99 Å
Volume 97.7 Å³ per formula unit, formation energy -17.04 eV per formula unit

### LiFeHP2O7
Space group P-1 (No. 2), 24 atoms in the conventional cell
Cell: a = 5.762 Å, b = 6.865 Å, c = 7.194 Å, α = 79.79 °, β = 88.09 °, γ = 70.89 °
Li ×2 at 0.3807 0.1649 0.8909; neighbours 4 O at 1.89–2.00 Å
Fe ×2 at 0.8201 0.0960 0.3078; neighbours 6 O at 2.02–2.55 Å
P ×2 at 0.3007 0.2295 0.3167; neighbours 4 O at 1.51–1.60 Å
P ×2 at 0.8306 0.3229 0.8650; neighbours 4 O at 1.48–1.58 Å
H ×2 at 0.4129 0.6992 0.3662; neighbours 1 O at 0.99 Å
O ×2 at 0.1195 0.1377 0.4262; neighbours 1 P at 1.52 Å, 2 Fe at 2.07–2.22 Å
O ×2 at 0.0614 0.1579 0.8201; neighbours 1 P at 1.51 Å, 1 Li at 1.94 Å, 1 Fe at 2.02 Å
O ×2 at 0.4168 0.1185 0.1566; neighbours 1 P at 1.51 Å, 2 Li at 1.89–2.00 Å, 1 Fe at 2.55 Å
O ×2 at 0.5042 0.2439 0.4380; neighbours 1 P at 1.52 Å, 1 Fe at 2.06 Å
O ×2 at 0.5964 0.3098 0.7691; neighbours 1 H at 0.99 Å, 1 P at 1.57 Å, 1 Li at 1.93 Å
O ×2 at 0.1347 0.4646 0.2351; neighbours 2 P at 1.58–1.60 Å
O ×2 at 0.2162 0.6759 0.9317; neighbours 1 P at 1.48 Å, 1 Fe at 2.08 Å
Volume 132.3 Å³ per formula unit, formation energy -26.65 eV per formula unit

### Cs2La10Os2I17
Space group C2/m (No. 12), 62 atoms in the conventional cell
Cell: a = 13.801 Å, b = 18.962 Å, c = 9.896 Å, β = 95.54 °
Cs ×4 at 0.5000 0.1749 0.5000; neighbours 12 I at 4.08–4.48 Å
La ×8 at 0.3571 0.3470 0.0722; neighbours 5 I at 3.19–3.38 Å
La ×4 at 0.6659 0.0000 0.9422; neighbours 5 I at 3.22–3.41 Å
La ×4 at 0.9315 0.0000 0.8167; neighbours 4 I at 3.36–3.46 Å
La ×4 at 0.7940 0.0000 0.3181; neighbours 5 I at 3.21–3.40 Å
Os ×4 at 0.8580 0.0000 0.0700
I ×8 at 0.7812 0.8311 0.3653; neighbours 2 La at 3.19–3.24 Å, 2 Cs at 4.22–4.35 Å
I ×8 at 0.3617 0.1691 0.0842; neighbours 3 La at 3.24–3.38 Å, 1 Cs at 4.37 Å
I ×4 at 0.5620 0.0000 0.2246; neighbours 3 La at 3.25–3.41 Å, 2 Cs at 4.43 Å
I ×8 at 0.5745 0.6756 0.2315; neighbours 3 La at 3.26–3.36 Å, 1 Cs at 4.08 Å
I ×4 at 0.2926 0.0000 0.3722; neighbours 3 La at 3.22–3.46 Å, 2 Cs at 4.48 Å
I ×2 at 0.5000 0.5000 0.5000; neighbours 4 La at 3.21–3.36 Å
Volume 1288.8 Å³ per formula unit, formation energy -44.85 eV per formula unit

### Mg14CrMn
Space group Amm2 (No. 38), 32 atoms in the conventional cell
Cell: a = 10.095 Å, b = 6.288 Å, c = 10.882 Å
Mg ×2 at 0.5000 0.5000 0.8345; neighbours 12 Mg at 3.13–3.19 Å
Mg ×2 at 0.5000 0.0000 0.8342; neighbours 12 Mg at 3.13–3.18 Å
Mg ×4 at 0.0000 0.2504 0.5843; neighbours 8 Mg at 3.05–3.15 Å, 2 Mn at 3.12–3.16 Å, 2 Cr at 3.13–3.16 Å
Mg ×4 at 0.5000 0.2497 0.5828; neighbours 12 Mg at 3.13–3.21 Å
Mg ×8 at 0.2394 0.2505 0.4141; neighbours 1 Cr at 3.01 Å, 1 Mn at 3.02 Å, 10 Mg at 3.05–3.21 Å
Mg ×4 at 0.2469 0.5000 0.6687; neighbours 1 Mn at 3.06 Å, 11 Mg at 3.09–3.19 Å
Mg ×4 at 0.2456 0.0000 0.6689; neighbours 1 Cr at 3.05 Å, 11 Mg at 3.08–3.19 Å
Mn ×2 at 0.0000 0.5000 0.8326; neighbours 10 Mg at 3.02–3.16 Å, 2 Cr at 3.14 Å
Cr ×2 at 0.0000 0.0000 0.8326; neighbours 10 Mg at 3.01–3.16 Å, 2 Mn at 3.14 Å
Volume 345.4 Å³ per formula unit, formation energy 1.43 eV per formula unit

### Al2Se3O12
Space group R-3 (No. 148), 102 atoms in the conventional cell
Cell: a = 8.260 Å, c = 22.122 Å
Al ×6 at 0.6667 0.3333 0.9817; neighbours 6 O at 1.88 Å
Al ×6 at 0.0000 0.0000 0.8580; neighbours 6 O at 1.87 Å
Se ×18 at 0.6208 0.9515 0.9178; neighbours 4 O at 1.61–1.63 Å
O ×18 at 0.5757 0.1172 0.9334; neighbours 1 Se at 1.63 Å, 1 Al at 1.88 Å
O ×18 at 0.8433 0.0360 0.9117; neighbours 1 Se at 1.61 Å, 1 Al at 1.89 Å
O ×18 at 0.5186 0.8645 0.8539; neighbours 1 Se at 1.62 Å, 1 Al at 1.87 Å
O ×18 at 0.2404 0.4508 0.9697; neighbours 1 Se at 1.63 Å, 1 Al at 1.89 Å
Volume 217.8 Å³ per formula unit, formation energy -26.56 eV per formula unit
Same arrangement of atoms: Fe2S3O12, Bi2P3O12, Sb2P3O12, Al2S3O12

### Sr5Cr3O12F
Space group P6_3/m (No. 176), 42 atoms in the conventional cell
Cell: a = 9.893 Å, c = 7.238 Å
Sr ×4 at 0.3333 0.6667 0.4990; neighbours 9 O at 2.53–2.90 Å
Sr ×6 at 0.2310 0.2356 0.7500; neighbours 6 O at 2.48–2.72 Å, 2 F at 2.93 Å
Cr ×6 at 0.4022 0.0259 0.7500; neighbours 4 O at 1.69 Å
O ×6 at 0.3041 0.8282 0.7500; neighbours 1 Cr at 1.69 Å, 3 Sr at 2.53–2.72 Å
O ×6 at 0.6008 0.1241 0.7500; neighbours 1 Cr at 1.70 Å, 3 Sr at 2.51–2.57 Å
O ×12 at 0.3460 0.0904 0.5642; neighbours 1 Cr at 1.70 Å, 3 Sr at 2.48–2.90 Å
F ×2 at 0.0000 0.0000 0.5000; neighbours 6 Sr at 2.93 Å
Volume 306.7 Å³ per formula unit, formation energy -58.06 eV per formula unit
Same arrangement of atoms: Pb5V3O12F, Sr5As3ClO12, Sr5V3BrO12, Sr5P3ClO12

### Sm2ZnHg
Space group Fm-3m (No. 225), 16 atoms in the conventional cell
Cell: a = 7.352 Å
Sm ×8 at 0.7500 0.7500 0.2500; neighbours 4 Hg at 3.18 Å, 4 Zn at 3.18 Å, 6 Sm at 3.68 Å
Zn ×4 at 0.5000 0.5000 0.0000; neighbours 8 Sm at 3.18 Å
Hg ×4 at 0.5000 0.5000 0.5000; neighbours 8 Sm at 3.18 Å
Volume 99.4 Å³ per formula unit, formation energy -1.97 eV per formula unit
Same arrangement of atoms: BeIr2Si, LiSm2Al, LiCa2Pb, Yb2ZnSn